Relaxed crystal structures (computed, machine-learned potential, ±0.03 eV/atom)

Cu3AlV4O12
Space group P1 (No. 1), 20 atoms in the conventional cell
Cell: a = 6.178 Å, b = 6.279 Å, c = 6.299 Å, α = 109.47 °, β = 108.27 °, γ = 107.33 °
Al ×1 at 0.8549 0.8769 0.8252; neighbours 5 O at 1.80–1.98 Å
V ×1 at 0.4915 0.0051 0.0178; neighbours 6 O at 1.81–2.11 Å
V ×1 at 0.4636 0.4597 0.4668; neighbours 6 O at 1.80–2.07 Å
V ×1 at 0.0202 0.4945 0.0077; neighbours 6 O at 1.76–2.03 Å
V ×1 at 0.9983 0.0030 0.4773; neighbours 6 O at 1.75–2.16 Å
Cu ×1 at 0.0016 0.5202 0.5230; neighbours 4 O at 1.91–2.10 Å
Cu ×1 at 0.5212 0.5196 0.0062; neighbours 4 O at 1.94–1.97 Å
Cu ×1 at 0.5114 0.9965 0.5077; neighbours 4 O at 1.88–2.08 Å
O ×1 at 0.3218 0.8247 0.1355; neighbours 2 V at 1.81–2.02 Å, 1 Cu at 1.97 Å
O ×1 at 0.7521 0.1505 0.8922; neighbours 1 Al at 1.97 Å, 2 V at 2.00–2.11 Å, 1 Cu at 2.08 Å
O ×1 at 0.6870 0.7973 0.4978; neighbours 1 Al at 1.80 Å, 1 Cu at 1.88 Å, 2 V at 2.04–2.06 Å
O ×1 at 0.8953 0.7084 0.1878; neighbours 2 V at 1.86–1.96 Å, 1 Cu at 1.97 Å
O ×1 at 0.8277 0.1365 0.3337; neighbours 2 V at 1.75–2.06 Å, 1 Cu at 2.03 Å
O ×1 at 0.1847 0.4992 0.3285; neighbours 2 V at 1.80–1.94 Å, 1 Cu at 1.91 Å
O ×1 at 0.5014 0.3205 0.1854; neighbours 2 V at 1.82–1.88 Å, 1 Cu at 1.95 Å
O ×1 at 0.1445 0.9105 0.7447; neighbours 1 Al at 1.98 Å, 2 V at 2.00–2.04 Å, 1 Cu at 2.10 Å
O ×1 at 0.3193 0.1811 0.4985; neighbours 2 V at 1.82–1.90 Å, 1 Cu at 1.89 Å
O ×1 at 0.1449 0.3420 0.8250; neighbours 2 V at 1.76–2.16 Å, 1 Cu at 1.97 Å
O ×1 at 0.8180 0.5399 0.7166; neighbours 1 Cu at 1.91 Å, 1 Al at 1.91 Å, 2 V at 2.03 Å
O ×1 at 0.5405 0.7139 0.8226; neighbours 1 Al at 1.90 Å, 1 Cu at 1.94 Å, 2 V at 2.00–2.07 Å
Volume 195.4 Å³ per formula unit, formation energy -1.996 eV/atom

CuAlW2O8
Space group P-1 (No. 2), 12 atoms in the conventional cell
Cell: a = 4.913 Å, b = 5.564 Å, c = 5.585 Å, α = 110.52 °, β = 91.78 °, γ = 113.13 °
Al ×1 at 0.0000 0.0000 0.5000; neighbours 6 O at 1.88–1.99 Å
Cu ×1 at 0.5000 0.0000 0.0000; neighbours 2 O at 1.80 Å
W ×2 at 0.2503 0.4949 0.1909; neighbours 6 O at 1.78–2.14 Å
O ×2 at 0.2185 0.7800 0.4446; neighbours 1 W at 1.78 Å, 1 Al at 1.88 Å
O ×2 at 0.2345 0.2443 0.3275; neighbours 1 W at 1.79 Å, 1 Al at 1.96 Å
O ×2 at 0.1520 0.7000 0.9617; neighbours 1 Cu at 1.80 Å, 2 W at 1.84–2.14 Å
O ×2 at 0.3181 0.2853 0.8145; neighbours 1 Al at 1.99 Å, 2 W at 2.00–2.13 Å
Volume 128.9 Å³ per formula unit, formation energy -2.197 eV/atom